Isostructural E2CuAuCl6, E = K, Rb and Cs, I4/mmm (No. 139) (calculated, from a machine-learned potential, ±0.03 eV/atom)

compound	a (Å)	c (Å)	volume per formula unit (Å³)	E–Cl distance (Å)	formation energy (eV/atom)
K2CuAuCl6	6.975	10.416	253.4	3.51	-1.214
Rb2CuAuCl6	7.038	10.480	259.6	3.55	-1.262
Cs2CuAuCl6	7.177	10.637	274.0	3.62	-1.320